# Crystal structures (computed, from a machine-learned potential, ±0.05 eV/atom)

### RbTbP4O12
Space group P2_1/c (No. 14), 72 atoms in the conventional cell
Cell: a = 10.275 Å, b = 8.886 Å, c = 12.735 Å, β = 124.73 °
Rb ×4 at 0.7371 0.9329 0.5443
Tb ×4 at 0.1841 0.7722 0.1831
P ×4 at 0.3032 0.8925 0.9776
P ×4 at 0.8229 0.8282 0.8639
P ×4 at 0.4768 0.0243 0.2237
P ×4 at 0.1137 0.4056 0.2595
O ×4 at 0.6605 0.2901 0.5946
O ×4 at 0.9811 0.1806 0.7452
O ×4 at 0.2244 0.2086 0.7467
O ×4 at 0.7634 0.9499 0.0950
O ×4 at 0.5695 0.0864 0.7153
O ×4 at 0.9249 0.0385 0.3238
O ×4 at 0.6532 0.6552 0.3407
O ×4 at 0.0729 0.2567 0.5092
O ×4 at 0.1313 0.0305 0.1690
O ×4 at 0.6360 0.4071 0.8062
O ×4 at 0.4641 0.5478 0.6029
O ×4 at 0.7996 0.3372 0.4838
Volume 238.9 Å³ per formula unit, formation energy -2.790 eV/atom

### Na3MgNbSiP2O12
Space group Cc (No. 9), 240 atoms in the conventional cell
Cell: a = 15.373 Å, b = 8.850 Å, c = 21.622 Å, β = 90.37 °
Na ×4 at 0.5083 0.4962 0.5067
Na ×4 at 0.6699 0.9950 0.1736
Na ×4 at 0.8309 0.5389 0.8401
Na ×4 at 0.5092 0.1511 0.7530
Na ×4 at 0.8118 0.1888 0.7667
Na ×4 at 0.6771 0.6388 0.4132
Na ×4 at 0.9790 0.6623 0.4245
Na ×4 at 0.8440 0.1343 0.0819
Na ×4 at 0.5125 0.1880 0.0915
Mg ×4 at 0.5028 0.5032 0.6455
Mg ×4 at 0.6635 0.0009 0.3126
Mg ×4 at 0.8316 0.4995 0.9793
Nb ×4 at 0.9976 0.9896 0.3530
Nb ×4 at 0.6693 0.9979 0.0208
Nb ×4 at 0.8355 0.4986 0.6865
Si ×4 at 0.5025 0.8035 0.7439
Si ×4 at 0.8125 0.8501 0.4143
Si ×4 at 0.9835 0.3496 0.0794
P ×4 at 0.8538 0.8593 0.7434
P ×4 at 0.6468 0.3696 0.7524
P ×4 at 0.6651 0.2893 0.4134
P ×4 at 0.5198 0.8426 0.4148
P ×4 at 0.8282 0.7878 0.0830
P ×4 at 0.6869 0.3536 0.0774
O ×4 at 0.9985 0.2029 0.6849
O ×4 at 0.8931 0.9109 0.6841
O ×4 at 0.5843 0.4087 0.7025
O ×4 at 0.9923 0.8141 0.3065
O ×4 at 0.6085 0.5739 0.3160
O ×4 at 0.9214 0.1061 0.2986
O ×4 at 0.6633 0.1931 0.3576
O ×4 at 0.5582 0.9028 0.3561
O ×4 at 0.7509 0.8894 0.3589
O ×4 at 0.6581 0.8184 0.9725
O ×4 at 0.7678 0.0803 0.9794
O ×4 at 0.5827 0.1117 0.9709
O ×4 at 0.8232 0.6765 0.0324
O ×4 at 0.7254 0.3962 0.0166
O ×4 at 0.9263 0.3903 0.0213
O ×4 at 0.8217 0.3001 0.6469
O ×4 at 0.9311 0.5681 0.6415
O ×4 at 0.7500 0.5975 0.6317
O ×4 at 0.9091 0.1148 0.5808
O ×4 at 0.9937 0.8260 0.5876
O ×4 at 0.5956 0.5906 0.5853
O ×4 at 0.5779 0.3817 0.4174
O ×4 at 0.5217 0.6675 0.4163
O ×4 at 0.9093 0.9356 0.4098
O ×4 at 0.5781 0.0770 0.2491
O ×4 at 0.6616 0.7999 0.2541
O ×4 at 0.7683 0.0658 0.2549
O ×4 at 0.7480 0.8969 0.0835
O ×4 at 0.6850 0.1760 0.0830
O ×4 at 0.5759 0.9459 0.0790
O ×4 at 0.7402 0.6041 0.9187
O ×4 at 0.8304 0.3275 0.9152
O ×4 at 0.9300 0.5961 0.9241
O ×4 at 0.9078 0.4003 0.7492
O ×4 at 0.8485 0.6838 0.7454
O ×4 at 0.7374 0.4469 0.7473
Volume 245.1 Å³ per formula unit, formation energy -2.727 eV/atom

### Si3N4
Space group P1 (No. 1), 105 atoms in the conventional cell
Cell: a = 9.984 Å, b = 10.237 Å, c = 11.046 Å, α = 90.94 °, β = 91.93 °, γ = 90.09 °
Si: neighbours 3 to 5 N at 1.60–2.04 Å, 0 to 3 Si at 2.29–2.64 Å
N: neighbours 2 to 4 Si at 1.60–2.04 Å, 0 to 1 N at 1.53 Å
Volume 75.2 Å³ per formula unit, formation energy -0.826 eV/atom

### MgMn5FeO12
Space group Cm (No. 8), 38 atoms in the conventional cell
Cell: a = 5.036 Å, b = 8.555 Å, c = 9.383 Å, β = 100.25 °
Mg ×2 at 0.5921 0.5000 0.2435
Mn ×4 at 0.9943 0.8345 0.5125
Mn ×4 at 0.0100 0.3334 0.0023
Mn ×2 at 0.9986 0.5000 0.5199
Fe ×2 at 0.4869 0.5000 0.9395
O ×4 at 0.1596 0.8148 0.8900
O ×4 at 0.8813 0.8388 0.1013
O ×4 at 0.2024 0.6700 0.6125
O ×4 at 0.7869 0.6605 0.4050
O ×2 at 0.3297 0.5000 0.3940
O ×2 at 0.1016 0.5000 0.8883
O ×2 at 0.8679 0.5000 0.1029
O ×2 at 0.6565 0.5000 0.6223
Volume 198.9 Å³ per formula unit, formation energy -1.915 eV/atom

### SrMg14Ti
Space group Amm2 (No. 38), 32 atoms in the conventional cell
Cell: a = 10.374 Å, b = 6.497 Å, c = 11.367 Å
Sr ×2 at 0.5000 0.0000 0.6793
Mg ×2 at 0.0000 0.5000 0.6661
Mg ×2 at 0.0000 0.0000 0.6661
Mg ×4 at 0.5000 0.7515 0.4256
Mg ×4 at 0.0000 0.7569 0.4160
Mg ×8 at 0.2450 0.7429 0.5815
Mg ×4 at 0.2641 0.0000 0.3233
Mg ×4 at 0.2357 0.5000 0.3398
Ti ×2 at 0.5000 0.5000 0.6524
Volume 383.1 Å³ per formula unit, formation energy 0.104 eV/atom

### EuAl4
Space group I4/mmm (No. 139), 10 atoms in the conventional cell
Cell: a = 4.350 Å, c = 11.172 Å
Eu ×2 at 0.0000 0.0000 0.0000
Al ×4 at 0.0000 0.5000 0.2500
Al ×4 at 0.5000 0.5000 0.1142
Volume 105.7 Å³ per formula unit, formation energy -0.311 eV/atom

### Li4Co3MnO8
Space group C2/m (No. 12), 32 atoms in the conventional cell
Cell: a = 18.869 Å, b = 2.809 Å, c = 4.940 Å, β = 96.30 °
Li ×4 at 0.3735 0.5000 0.1229
Li ×4 at 0.3721 0.0000 0.6457
Mn ×2 at 0.5000 0.5000 0.5000
Co ×4 at 0.2503 0.0000 0.2504
Co ×2 at 0.5000 0.0000 0.0000
O ×4 at 0.3042 0.5000 0.4410
O ×4 at 0.0596 0.0000 0.1624
O ×4 at 0.3034 0.0000 0.9398
O ×4 at 0.0550 0.5000 0.6908
Volume 130.1 Å³ per formula unit, formation energy -1.851 eV/atom

### Tm2Co3Ga9
Space group Cmcm (No. 63), 56 atoms in the conventional cell
Cell: a = 12.591 Å, b = 7.302 Å, c = 9.297 Å
Tm ×8 at 0.6647 0.1670 0.7500
Ga ×16 at 0.1674 0.6669 0.4277
Ga ×8 at 0.5000 0.6669 0.4399
Ga ×4 at 0.5000 0.1197 0.2500
Ga ×8 at 0.3924 0.5562 0.7500
Co ×4 at 0.5000 0.0000 0.5000
Co ×8 at 0.3287 0.5000 0.5000
Volume 213.7 Å³ per formula unit, formation energy -0.548 eV/atom

---

# Crystal structure (±0.03 eV/atom)

Cr2VS4
Space group Cm (No. 8), 14 atoms in the conventional cell
Cell: a = 12.350 Å, b = 3.380 Å, c = 5.876 Å, β = 116.07 °
V ×2 at 0.7598 0.5000 0.3003
Cr ×2 at 0.7375 0.0000 0.6969
Cr ×2 at 0.5053 0.5000 0.0011
S ×2 at 0.8645 0.5000 0.0173
S ×2 at 0.6356 0.0000 0.9751
S ×2 at 0.6109 0.5000 0.4524
S ×2 at 0.8864 0.0000 0.5570
Volume 110.2 Å³ per formula unit, formation energy -0.981 eV/atom